# Crystal structures of Ca4Mn3AlO10 (computed, ±7 meV/atom)

a) P1, 213.3 Å³ per formula unit, energy above the lowest 31 meV/atom; a = 10.612 Å, b = 10.615 Å, c = 15.155 Å, α = 90.5 °, β = 90.8 °, γ = 91.1 °
   Ca: 7 to 11 O at 2.23–3.15 Å
   Mn: 4 to 6 O at 1.80–2.41 Å
   Al: 4 to 6 O at 1.73–2.12 Å
   O: 0 to 2 Al at 1.73–2.12 Å, 0 to 2 Mn at 1.80–2.41 Å, 2 to 4 Ca at 2.23–3.15 Å
b) Pm, 214.9 Å³ per formula unit, energy above the lowest 0 meV/atom; a = 7.437 Å, b = 7.510 Å, c = 7.700 Å, β = 92.1 °
   Ca: 8 to 9 O at 2.26–3.08 Å
   Mn: 5 to 6 O at 1.85–2.27 Å
   Al: 4 O at 1.73–1.77 Å
   O: 0 to 2 Mn at 1.85–2.27 Å, 2 to 4 Ca at 2.26–3.08 Å, 0 to 2 Al at 1.73–1.77 Å


# Relaxed crystal structures (±1.2 kcal/mol per atom)

### Ca5Al2Sb6
Space group Pbam (No. 55), 26 atoms in the conventional cell
Cell: a = 12.006 Å, b = 13.997 Å, c = 4.441 Å
Ca ×4 at 0.5926 0.7478 0.0000; neighbours 6 Sb at 3.14–3.19 Å, 3 Ca at 3.64–4.33 Å, 2 Al at 3.66 Å
Ca ×4 at 0.8250 0.5115 0.0000; neighbours 7 Sb at 3.22–3.49 Å, 2 Al at 3.58 Å, 4 Ca at 3.82–4.33 Å
Ca ×2 at 0.0000 0.0000 0.0000; neighbours 6 Sb at 3.16–3.19 Å, 4 Ca at 3.64–3.91 Å
Al ×4 at 0.6688 0.2118 0.5000; neighbours 4 Sb at 2.66–2.80 Å, 4 Ca at 3.58–3.66 Å
Sb ×4 at 0.3434 0.4057 0.5000; neighbours 1 Al at 2.66 Å, 6 Ca at 3.18–3.22 Å
Sb ×4 at 0.8396 0.8210 0.0000; neighbours 2 Al at 2.70 Å, 4 Ca at 3.14–3.32 Å
Sb ×4 at 0.0242 0.5998 0.5000; neighbours 1 Al at 2.80 Å, 1 Sb at 2.85 Å, 6 Ca at 3.19–3.49 Å
Volume 373.1 Å³ per formula unit, formation energy -270 kcal/mol

### Ca14AlSb11
Space group I4_1/acd (No. 142), 208 atoms in the conventional cell, origin choice 2
Cell: a = 16.572 Å, c = 22.254 Å
Ca ×32 at 0.4771 0.1224 0.4936; neighbours 6 Sb at 3.14–3.73 Å, 1 Al at 3.63 Å, 8 Ca at 3.78–4.33 Å
Ca ×32 at 0.8418 0.0691 0.4078; neighbours 6 Sb at 3.15–3.72 Å, 6 Ca at 3.57–4.33 Å
Ca ×16 at 0.3545 0.0000 0.2500; neighbours 6 Sb at 3.11–3.37 Å, 8 Ca at 3.70–3.85 Å
Ca ×32 at 0.4562 0.9267 0.6709; neighbours 6 Sb at 3.18–3.25 Å, 7 Ca at 3.57–4.28 Å
Al ×8 at 0.5000 0.7500 0.8750; neighbours 4 Sb at 2.70 Å, 4 Ca at 3.63 Å
Sb ×32 at 0.0041 0.1129 0.8094; neighbours 1 Al at 2.70 Å, 7 Ca at 3.15–3.73 Å
Sb ×32 at 0.8698 0.0251 0.5472; neighbours 8 Ca at 3.11–3.72 Å
Sb ×16 at 0.1354 0.3854 0.1250; neighbours 8 Ca at 3.15–3.37 Å, 1 Sb at 3.17 Å
Sb ×8 at 0.0000 0.2500 0.6250; neighbours 2 Sb at 3.17 Å, 8 Ca at 3.18–3.40 Å
Volume 764.0 Å³ per formula unit, formation energy -678 kcal/mol

### CaAl2Sb2
Space group P-3m1 (No. 164), 5 atoms in the conventional cell
Cell: a = 4.940 Å, c = 6.026 Å
Ca ×1 at 0.0000 0.0000 0.0000; neighbours 6 Sb at 3.25 Å, 6 Al at 3.34 Å
Al ×2 at 0.6667 0.3333 0.2897; neighbours 4 Sb at 2.73–2.86 Å, 3 Ca at 3.34 Å
Sb ×2 at 0.6667 0.3333 0.7423; neighbours 4 Al at 2.73–2.86 Å, 3 Ca at 3.25 Å
Volume 127.3 Å³ per formula unit, formation energy -37 kcal/mol

### CaAl2Se4
Space group Cccm (No. 66), 28 atoms in the conventional cell
Cell: a = 6.188 Å, b = 10.536 Å, c = 10.547 Å
Ca ×4 at 0.0000 0.0000 0.2500; neighbours 8 Se at 3.11–3.16 Å
Al ×8 at 0.9986 0.2619 0.0000; neighbours 4 Se at 2.37–2.42 Å
Se ×8 at 0.7500 0.2500 0.1727; neighbours 2 Al at 2.39 Å, 2 Ca at 3.16 Å
Se ×8 at 0.7678 0.0783 0.5000; neighbours 2 Al at 2.37–2.42 Å, 2 Ca at 3.11 Å
Volume 171.9 Å³ per formula unit, formation energy -232 kcal/mol


# Crystal structures of Ca12Al14O33 (±40 kJ/mol)

A) I-4, 851.2 Å³ per formula unit, relative energy 0.0 kJ/mol
   Ca: 5 to 6 O at 2.14–2.55 Å
   Al: 4 O at 1.72–1.78 Å
   O: 0 to 2 Al at 1.72–1.78 Å, 1 to 3 Ca at 2.14–2.55 Å

B) P1, 851.2 Å³ per formula unit, relative energy 0.1 kJ/mol
   Ca: 5 to 6 O at 2.14–2.56 Å
   Al: 4 O at 1.72–1.78 Å
   O: 0 to 2 Al at 1.72–1.78 Å, 1 to 3 Ca at 2.14–2.56 Å


# Crystal structures of NaCaAlH2OF6 (±7 meV/atom)

a) P2_1/c, 121.1 Å³ per formula unit, relative energy 0 meV/atom; a = 5.532 Å, b = 5.501 Å, c = 16.010 Å, β = 96.2 °
   Na: 8 F at 2.30–2.61 Å
   Ca: 6 F at 2.29–2.44 Å, 2 O at 2.47–2.49 Å
   Al: 6 F at 1.78–1.83 Å
   H: 1 O at 0.97 Å
   O: 2 H at 0.97 Å, 2 Ca at 2.47–2.49 Å
   F: 1 Al at 1.78–1.83 Å, 1 Ca at 2.29–2.44 Å, 0 to 2 Na at 2.30–2.61 Å
b) C2/c, 121.2 Å³ per formula unit, relative energy 1 meV/atom; a = 12.044 Å, b = 10.350 Å, c = 9.807 Å, β = 127.5 °
   Na: 9 F at 2.31–2.85 Å
   Ca: 6 F at 2.30–2.37 Å, 2 O at 2.45–2.52 Å
   Al: 6 F at 1.78–1.83 Å
   H: 1 O at 0.97 Å
   O: 2 H at 0.97 Å, 2 Ca at 2.45–2.52 Å
   F: 1 Al at 1.78–1.83 Å, 1 Ca at 2.30–2.37 Å, 1 to 3 Na at 2.31–2.85 Å